## ZrO2 with oxides of the alkaline earth metals (calculated, ±19 kJ/mol)

{"element": "Ca", "reaction": "3 CaO + 2 ZrO2 ⟶ Ca3Zr2O7", "energy per formula unit of product (kJ/mol)": "9", "change in volume (%)": "6.8"}
{"element": "Sr", "reaction": "3 SrO + 2 ZrO2 ⟶ Sr3Zr2O7", "energy per formula unit of product (kJ/mol)": "-108", "change in volume (%)": "3.3"}
{"element": "Ba", "reaction": "3 BaO + 2 ZrO2 ⟶ Ba3Zr2O7", "energy per formula unit of product (kJ/mol)": "-265", "change in volume (%)": "-2.7"}


## ZrO2 with oxides of the alkaline earth metals (±0.08 eV)

- Ca: reaction CaO + ZrO2 → CaZrO3, reaction energy per formula unit formed -0.32 eV
- Sr: reaction SrO + ZrO2 → SrZrO3, reaction energy per formula unit formed -0.79 eV
- Ba: reaction BaO + ZrO2 → BaZrO3, reaction energy per formula unit formed -1.28 eV